## Relaxed crystal structures (calculated, ±0.05 eV/atom)

### BaInFeWO6
Space group F-43m (No. 216), 40 atoms in the conventional cell
Cell: a = 7.971 Å
Ba ×4 at 0.2500 0.2500 0.2500; neighbours 12 O at 2.82 Å
In ×4 at 0.2500 0.7500 0.2500; neighbours 12 O at 2.82 Å
Fe ×4 at 0.5000 0.5000 0.0000; neighbours 6 O at 2.05 Å
W ×4 at 0.0000 0.0000 0.5000; neighbours 6 O at 1.93 Å
O ×24 at 0.2577 0.0000 0.0000; neighbours 1 W at 1.93 Å, 1 Fe at 2.05 Å, 2 Ba at 2.82 Å, 2 In at 2.82 Å
Volume 126.6 Å³ per formula unit, formation energy -2.126 eV/atom

### KNa2BaFeTi3Si4O18
Space group P1 (No. 1), 30 atoms in the conventional cell
Cell: a = 5.330 Å, b = 7.054 Å, c = 10.594 Å, α = 70.68 °, β = 83.82 °, γ = 89.96 °
K ×1 at 0.7390 0.7119 0.5649; neighbours 11 O at 2.70–3.43 Å
Ba ×1 at 0.2601 0.2775 0.4403; neighbours 11 O at 2.73–3.42 Å
Na ×1 at 0.0020 0.0062 0.9975; neighbours 6 O at 2.30–2.52 Å
Na ×1 at 0.5010 0.2615 0.9993; neighbours 6 O at 2.27–2.50 Å
Ti ×1 at 0.2973 0.8488 0.2873; neighbours 5 O at 1.71–1.96 Å
Ti ×1 at 0.7011 0.1309 0.7142; neighbours 5 O at 1.71–1.96 Å
Ti ×1 at 0.0012 0.5064 0.9987; neighbours 6 O at 1.84–2.15 Å
Fe ×1 at 0.4985 0.7209 0.0018; neighbours 6 O at 1.91–2.17 Å
Si ×1 at 0.8029 0.1473 0.2730; neighbours 4 O at 1.61–1.66 Å
Si ×1 at 0.7908 0.5803 0.2813; neighbours 4 O at 1.61–1.66 Å
Si ×1 at 0.2127 0.8545 0.7173; neighbours 4 O at 1.61–1.64 Å
Si ×1 at 0.1949 0.4202 0.7249; neighbours 4 O at 1.61–1.64 Å
O ×1 at 0.8451 0.2448 0.1118; neighbours 1 Si at 1.61 Å, 1 Ti at 1.96 Å, 2 Na at 2.27–2.48 Å
O ×1 at 0.8025 0.6637 0.1187; neighbours 1 Si at 1.62 Å, 1 Fe at 2.10 Å, 1 Ti at 2.15 Å, 1 Na at 2.50 Å
O ×1 at 0.2012 0.7760 0.8810; neighbours 1 Si at 1.63 Å, 1 Fe at 2.10 Å, 1 Ti at 2.11 Å, 1 Na at 2.52 Å
O ×1 at 0.1567 0.3572 0.8871; neighbours 1 Si at 1.62 Å, 1 Ti at 1.95 Å, 2 Na at 2.27–2.46 Å
O ×1 at 0.7257 0.5927 0.9065; neighbours 1 Ti at 1.84 Å, 1 Fe at 1.91 Å, 1 Na at 2.47 Å, 1 K at 3.43 Å
O ×1 at 0.2746 0.4978 0.0996; neighbours 1 Ti at 1.89 Å, 1 Fe at 1.91 Å, 1 Na at 2.50 Å, 1 Ba at 3.42 Å
O ×1 at 0.7833 0.3309 0.3388; neighbours 2 Si at 1.66 Å, 2 Ba at 2.84–2.86 Å
O ×1 at 0.2162 0.6658 0.6600; neighbours 2 Si at 1.64 Å, 2 K at 2.82–2.84 Å
O ×1 at 0.0403 0.0216 0.3325; neighbours 1 Si at 1.61 Å, 1 Ti at 1.96 Å, 1 Ba at 2.75 Å, 1 K at 3.00 Å
O ×1 at 0.0306 0.6408 0.3414; neighbours 1 Si at 1.61 Å, 1 Ti at 1.94 Å, 1 Ba at 2.77 Å, 1 K at 2.87 Å
O ×1 at 0.9766 0.9841 0.6588; neighbours 1 Si at 1.61 Å, 1 Ti at 1.95 Å, 1 K at 2.80 Å, 1 Ba at 2.83 Å
O ×1 at 0.9580 0.3484 0.6669; neighbours 1 Si at 1.61 Å, 1 Ti at 1.96 Å, 1 K at 2.75 Å, 1 Ba at 2.93 Å
O ×1 at 0.3431 0.9064 0.1163; neighbours 1 Ti at 1.71 Å, 1 Fe at 2.17 Å, 2 Na at 2.30–2.50 Å
O ×1 at 0.6531 0.0190 0.8856; neighbours 1 Ti at 1.71 Å, 1 Fe at 2.16 Å, 2 Na at 2.30–2.49 Å
O ×1 at 0.5364 0.0256 0.3259; neighbours 1 Si at 1.61 Å, 1 Ti at 1.95 Å, 1 Ba at 2.80 Å, 1 K at 3.06 Å
O ×1 at 0.5281 0.6350 0.3501; neighbours 1 Si at 1.61 Å, 1 Ti at 1.93 Å, 1 Ba at 2.73 Å, 1 K at 2.85 Å
O ×1 at 0.4726 0.9830 0.6478; neighbours 1 Si at 1.62 Å, 1 Ti at 1.93 Å, 1 K at 2.70 Å, 1 Ba at 2.82 Å
O ×1 at 0.4544 0.3409 0.6708; neighbours 1 Si at 1.61 Å, 1 Ti at 1.95 Å, 1 K at 2.85 Å, 1 Ba at 2.92 Å
Volume 373.4 Å³ per formula unit, formation energy -3.004 eV/atom

### KBaFeO3
Space group Cmce (No. 64), 48 atoms in the conventional cell
Cell: a = 5.771 Å, b = 11.511 Å, c = 12.727 Å
K ×8 at 0.5000 0.0480 0.1423; neighbours 7 O at 2.78–3.25 Å
Ba ×8 at 0.0000 0.3569 0.4191; neighbours 7 O at 2.58–2.93 Å
Fe ×8 at 0.5000 0.2686 0.8369; neighbours 4 O at 1.85–1.87 Å
O ×8 at 0.2500 0.2713 0.2500; neighbours 2 Fe at 1.87 Å, 2 Ba at 2.77 Å, 2 K at 3.25 Å
O ×8 at 0.5000 0.0762 0.3754; neighbours 1 Fe at 1.85 Å, 2 Ba at 2.58–2.73 Å, 3 K at 2.91–2.98 Å
O ×8 at 0.0000 0.3302 0.0481; neighbours 1 Fe at 1.85 Å, 3 Ba at 2.71–2.93 Å, 2 K at 2.78–2.80 Å
Volume 105.7 Å³ per formula unit, formation energy -2.213 eV/atom

### BaLa2Fe2O7
Space group I4/mmm (No. 139), 24 atoms in the conventional cell
Cell: a = 3.917 Å, c = 20.654 Å
Ba ×2 at 0.0000 0.0000 0.5000; neighbours 12 O at 2.77–2.92 Å
La ×4 at 0.5000 0.5000 0.1816; neighbours 9 O at 2.35–2.81 Å
Fe ×4 at 0.5000 0.5000 0.4047; neighbours 6 O at 1.97–2.26 Å
O ×4 at 0.5000 0.5000 0.2952; neighbours 1 Fe at 2.26 Å, 5 La at 2.35–2.81 Å
O ×8 at 0.0000 0.5000 0.3949; neighbours 2 Fe at 1.97 Å, 2 La at 2.52 Å, 2 Ba at 2.92 Å
O ×2 at 0.0000 0.0000 0.0000; neighbours 2 Fe at 1.97 Å, 4 Ba at 2.77 Å
Volume 158.4 Å³ per formula unit, formation energy -2.890 eV/atom

### BaLaFe2O6
Space group Fm-3m (No. 225), 40 atoms in the conventional cell
Cell: a = 7.807 Å
Ba ×4 at 0.5000 0.5000 0.0000; neighbours 12 O at 2.76 Å
La ×4 at 0.0000 0.0000 0.5000; neighbours 12 O at 2.76 Å
Fe ×8 at 0.7500 0.7500 0.2500; neighbours 6 O at 1.95 Å
O ×24 at 0.7500 0.7500 0.5000; neighbours 2 Fe at 1.95 Å, 2 La at 2.76 Å, 2 Ba at 2.76 Å
Volume 118.9 Å³ per formula unit, formation energy -2.502 eV/atom

### Ba5SrLa2Fe4O15
Space group Cc (No. 9), 216 atoms in the conventional cell
Cell: a = 20.394 Å, b = 11.757 Å, c = 14.001 Å, β = 90.19 °
Ba ×4 at 0.3259 0.4990 0.9183; neighbours 10 O at 2.76–3.25 Å
Ba ×4 at 0.4991 0.5000 0.9930; neighbours 6 O at 2.56–2.73 Å
Ba ×4 at 0.0002 0.0006 0.7430; neighbours 6 O at 2.56–2.73 Å
Ba ×4 at 0.0860 0.2622 0.9173; neighbours 10 O at 2.76–3.21 Å
Ba ×4 at 0.1650 0.5032 0.7604; neighbours 12 O at 2.71–3.28 Å
Ba ×4 at 0.0851 0.2614 0.4150; neighbours 10 O at 2.78–3.15 Å
Ba ×4 at 0.4122 0.7603 0.6677; neighbours 10 O at 2.78–3.27 Å
Ba ×4 at 0.4145 0.7621 0.1686; neighbours 10 O at 2.76–3.24 Å
Ba ×4 at 0.3336 0.9973 0.5104; neighbours 12 O at 2.70–3.24 Å
Ba ×4 at 0.1736 0.9958 0.6643; neighbours 10 O at 2.76–3.19 Å
Sr ×4 at 0.2390 0.2850 0.0841; neighbours 8 O at 2.45–2.77 Å
Sr ×4 at 0.4774 0.9992 0.8344; neighbours 8 O at 2.45–2.78 Å
La ×4 at 0.2390 0.2828 0.5844; neighbours 8 O at 2.40–2.67 Å
La ×4 at 0.0220 0.4987 0.5852; neighbours 8 O at 2.39–2.66 Å
La ×4 at 0.2610 0.7831 0.8328; neighbours 8 O at 2.38–2.70 Å
La ×4 at 0.2608 0.7836 0.3366; neighbours 8 O at 2.40–2.70 Å
Fe ×4 at 0.3213 0.4997 0.6688; neighbours 4 O at 1.84–1.90 Å
Fe ×4 at 0.0900 0.2674 0.1660; neighbours 4 O at 1.84–1.90 Å
Fe ×4 at 0.0895 0.2648 0.6672; neighbours 4 O at 1.83–1.91 Å
Fe ×4 at 0.1669 0.4988 0.9886; neighbours 6 O at 1.94–2.16 Å
Fe ×4 at 0.4114 0.7683 0.4169; neighbours 4 O at 1.84–1.91 Å
Fe ×4 at 0.4111 0.7685 0.9188; neighbours 4 O at 1.84–1.90 Å
Fe ×4 at 0.3344 1.0000 0.2386; neighbours 6 O at 1.95–2.16 Å
Fe ×4 at 0.1774 0.9996 0.9164; neighbours 4 O at 1.83–1.91 Å
O ×4 at 0.4023 0.5018 0.6116; neighbours 1 Fe at 1.84 Å, 5 Ba at 2.59–3.21 Å
O ×4 at 0.3035 0.3649 0.7352; neighbours 1 Fe at 1.87 Å, 2 La at 2.41–2.66 Å, 3 Ba at 2.87–3.28 Å
O ×4 at 0.3037 0.3723 0.2427; neighbours 1 Fe at 1.86 Å, 1 La at 2.39 Å, 1 Sr at 2.77 Å, 3 Ba at 2.91–3.20 Å
O ×4 at 0.1659 0.2277 0.7351; neighbours 1 Fe at 1.87 Å, 2 La at 2.40–2.67 Å, 3 Ba at 2.91–3.26 Å
O ×4 at 0.1629 0.2306 0.2410; neighbours 1 Fe at 1.87 Å, 1 La at 2.38 Å, 1 Sr at 2.77 Å, 3 Ba at 2.88–3.14 Å
O ×4 at 0.2500 0.4962 0.5811; neighbours 2 Fe at 1.90–2.13 Å, 1 La at 2.52 Å, 1 Sr at 2.58 Å, 2 Ba at 2.76–3.06 Å
O ×4 at 0.2076 0.3793 0.9116; neighbours 1 Fe at 1.96 Å, 1 La at 2.44 Å, 3 Ba at 2.71–2.84 Å, 1 Sr at 2.73 Å
O ×4 at 0.2084 0.3743 0.4178; neighbours 1 Fe at 1.98 Å, 2 La at 2.45–2.64 Å, 3 Ba at 2.77–2.84 Å
O ×4 at 0.0512 0.1412 0.6098; neighbours 1 Fe at 1.83 Å, 5 Ba at 2.56–3.27 Å
O ×4 at 0.0515 0.1429 0.1096; neighbours 1 Fe at 1.84 Å, 5 Ba at 2.57–3.24 Å
O ×4 at 0.1245 0.3772 0.0798; neighbours 2 Fe at 1.90–2.10 Å, 1 La at 2.55 Å, 1 Sr at 2.58 Å, 2 Ba at 2.76–3.01 Å
O ×4 at 0.1255 0.3727 0.5804; neighbours 2 Fe at 1.91–2.16 Å, 2 La at 2.54–2.58 Å, 2 Ba at 2.78–3.06 Å
O ×4 at 0.0848 0.5016 0.9188; neighbours 1 Fe at 1.94 Å, 1 Sr at 2.48 Å, 1 La at 2.66 Å, 3 Ba at 2.76–2.81 Å
O ×4 at 0.0328 0.3591 0.7329; neighbours 1 Fe at 1.85 Å, 1 Sr at 2.45 Å, 1 La at 2.65 Å, 3 Ba at 2.87–3.20 Å
O ×4 at 0.0327 0.3614 0.2318; neighbours 1 Fe at 1.86 Å, 1 Sr at 2.46 Å, 1 La at 2.64 Å, 3 Ba at 2.82–3.16 Å
O ×4 at 0.4526 0.6480 0.8611; neighbours 1 Fe at 1.84 Å, 5 Ba at 2.59–3.23 Å
O ×4 at 0.4537 0.6490 0.3586; neighbours 1 Fe at 1.84 Å, 5 Ba at 2.57–3.25 Å
O ×4 at 0.4672 0.8581 0.9924; neighbours 1 Fe at 1.86 Å, 1 La at 2.40 Å, 1 Sr at 2.77 Å, 3 Ba at 2.87–3.22 Å
O ×4 at 0.4666 0.8581 0.4919; neighbours 1 Fe at 1.86 Å, 1 La at 2.39 Å, 1 Sr at 2.78 Å, 3 Ba at 2.88–3.18 Å
O ×4 at 0.3351 0.7282 0.9861; neighbours 1 Fe at 1.88 Å, 2 La at 2.40–2.70 Å, 3 Ba at 2.86–3.24 Å
O ×4 at 0.3359 0.7275 0.4818; neighbours 1 Fe at 1.85 Å, 1 Sr at 2.45 Å, 1 La at 2.63 Å, 3 Ba at 2.81–3.20 Å
O ×4 at 0.3733 0.8741 0.8322; neighbours 2 Fe at 1.90–2.13 Å, 1 La at 2.53 Å, 1 Sr at 2.58 Å, 2 Ba at 2.78–3.03 Å
O ×4 at 0.3731 0.8750 0.3305; neighbours 2 Fe at 1.91–2.11 Å, 1 La at 2.53 Å, 1 Sr at 2.59 Å, 2 Ba at 2.76–3.01 Å
O ×4 at 0.4146 0.0004 0.1635; neighbours 1 Fe at 1.95 Å, 1 La at 2.45 Å, 3 Ba at 2.70–2.81 Å, 1 Sr at 2.71 Å
O ×4 at 0.2925 0.8763 0.6690; neighbours 1 Fe at 1.95 Å, 1 Sr at 2.49 Å, 1 La at 2.62 Å, 3 Ba at 2.77–2.80 Å
O ×4 at 0.2919 0.8758 0.1658; neighbours 1 Fe at 1.98 Å, 2 La at 2.44–2.70 Å, 3 Ba at 2.77–2.85 Å
O ×4 at 0.2486 0.0000 0.8286; neighbours 2 Fe at 1.91–2.16 Å, 2 La at 2.56 Å, 2 Ba at 2.76–3.08 Å
O ×4 at 0.1986 0.8676 0.9848; neighbours 1 Fe at 1.87 Å, 2 La at 2.40–2.68 Å, 3 Ba at 2.93–3.20 Å
O ×4 at 0.1971 0.8681 0.4822; neighbours 1 Fe at 1.85 Å, 1 Sr at 2.45 Å, 1 La at 2.62 Å, 3 Ba at 2.88–3.20 Å
O ×4 at 0.0958 0.9983 0.8615; neighbours 1 Fe at 1.83 Å, 5 Ba at 2.56–3.21 Å
Volume 419.6 Å³ per formula unit, formation energy -2.765 eV/atom

### LiBa2Fe2N3
Space group C2/c (No. 15), 32 atoms in the conventional cell
Cell: a = 6.836 Å, b = 11.763 Å, c = 6.727 Å, β = 92.21 °
Ba ×8 at 0.7528 0.0697 0.0999; neighbours 5 N at 2.73–2.89 Å
Li ×4 at 0.5000 0.3137 0.2500; neighbours 2 N at 1.97 Å
Fe ×8 at 0.3655 0.2050 0.8937; neighbours 3 N at 1.87–1.90 Å, 1 Fe at 2.41 Å
N ×4 at 0.5000 0.9044 0.2500; neighbours 2 Fe at 1.87 Å, 4 Ba at 2.81–2.88 Å
N ×8 at 0.3643 0.6448 0.4967; neighbours 2 Fe at 1.90 Å, 1 Li at 1.97 Å, 3 Ba at 2.73–2.89 Å
Volume 135.1 Å³ per formula unit, formation energy -0.518 eV/atom

### LiBa2Y2Fe4O10
Space group Pm (No. 6), 19 atoms in the conventional cell
Cell: a = 7.914 Å, b = 3.805 Å, c = 8.691 Å, β = 91.15 °
Ba ×1 at 0.4544 0.0000 0.0259; neighbours 9 O at 2.70–3.50 Å
Ba ×1 at 0.9948 0.0000 0.8986; neighbours 8 O at 2.66–2.90 Å
Li ×1 at 0.0091 0.5000 0.1365; neighbours 3 O at 1.78–1.87 Å
Y ×1 at 0.9885 0.0000 0.4858; neighbours 7 O at 2.28–2.47 Å
Y ×1 at 0.5109 0.0000 0.4739; neighbours 8 O at 2.23–3.01 Å
Fe ×1 at 0.7435 0.5000 0.2564; neighbours 5 O at 1.88–2.02 Å
Fe ×1 at 0.2753 0.5000 0.7003; neighbours 4 O at 1.94–2.11 Å
Fe ×1 at 0.7429 0.5000 0.6762; neighbours 4 O at 1.91–2.12 Å
Fe ×1 at 0.2482 0.5000 0.2962; neighbours 5 O at 2.02–2.14 Å
O ×1 at 0.5045 0.5000 0.2757; neighbours 2 Fe at 1.90–2.04 Å, 2 Y at 2.57 Å, 2 Ba at 2.91 Å
O ×1 at 0.5030 0.5000 0.6074; neighbours 2 Fe at 1.98 Å, 2 Y at 2.23 Å
O ×1 at 0.9837 0.5000 0.3405; neighbours 1 Li at 1.79 Å, 2 Fe at 2.02–2.14 Å, 2 Y at 2.28 Å
O ×1 at 0.0103 0.5000 0.6668; neighbours 2 Fe at 2.11 Å, 2 Y at 2.47 Å, 2 Ba at 2.78 Å
O ×1 at 0.2487 0.0000 0.3745; neighbours 2 Fe at 2.02 Å, 2 Y at 2.23–2.29 Å, 1 Ba at 3.47 Å
O ×1 at 0.7553 0.0000 0.6625; neighbours 2 Fe at 1.91 Å, 2 Y at 2.42–2.51 Å, 1 Ba at 2.77 Å
O ×1 at 0.7459 0.0000 0.3346; neighbours 2 Fe at 2.02 Å, 2 Y at 2.24–2.30 Å, 1 Ba at 3.50 Å
O ×1 at 0.2820 0.0000 0.7456; neighbours 2 Fe at 1.94 Å, 2 Ba at 2.66–2.77 Å, 1 Y at 3.01 Å
O ×1 at 0.7931 0.5000 0.0460; neighbours 1 Li at 1.87 Å, 1 Fe at 1.88 Å, 4 Ba at 2.81–3.29 Å
O ×1 at 0.2142 0.5000 0.0550; neighbours 1 Li at 1.78 Å, 1 Fe at 2.11 Å, 4 Ba at 2.70–2.90 Å
Volume 261.7 Å³ per formula unit, formation energy -2.439 eV/atom